Relaxed crystal structures (computed, machine-learned potential, ±0.07 eV/atom)

TbTlTe2
Space group R-3m (No. 166), 12 atoms in the conventional cell
Cell: a = 4.393 Å, c = 24.158 Å
Tb ×3 at 0.6667 0.3333 0.3333; neighbours 6 Te at 3.08 Å, 6 Tb at 4.39 Å
Tl ×3 at 0.3333 0.6667 0.1667; neighbours 6 Te at 3.41 Å
Te ×6 at 0.6667 0.3333 0.0722; neighbours 3 Tb at 3.08 Å, 3 Tl at 3.41 Å
Volume 134.6 Å³ per formula unit, formation energy -1.179 eV/atom

TbUTe3
Space group Pnma (No. 62), 20 atoms in the conventional cell
Cell: a = 12.001 Å, b = 4.312 Å, c = 11.683 Å
Tb ×4 at 0.9836 0.2500 0.1887; neighbours 7 Te at 3.08–3.18 Å, 4 U at 4.20–4.63 Å, 2 Tb at 4.31 Å
U ×4 at 0.1984 0.7500 0.5038; neighbours 8 Te at 3.16–3.57 Å, 4 Tb at 4.20–4.63 Å, 2 U at 4.31 Å
Te ×4 at 0.0422 0.2500 0.6250; neighbours 2 Tb at 3.08 Å, 3 U at 3.19–3.26 Å
Te ×4 at 0.2256 0.2500 0.2989; neighbours 2 Tb at 3.10–3.18 Å, 3 U at 3.24–3.57 Å
Te ×4 at 0.1153 0.7500 0.0559; neighbours 3 Tb at 3.09 Å, 2 U at 3.16 Å
Volume 151.1 Å³ per formula unit, formation energy -1.407 eV/atom

TbTh
Space group R-3m (No. 166), 6 atoms in the conventional cell
Cell: a = 3.549 Å, c = 17.286 Å
Tb ×3 at 0.0000 0.0000 0.0000; neighbours 6 Th at 3.54 Å, 6 Tb at 3.55 Å
Th ×3 at 0.3333 0.6667 0.1667; neighbours 6 Tb at 3.54 Å, 6 Th at 3.55 Å
Volume 62.8 Å³ per formula unit, formation energy -0.003 eV/atom
Same arrangement of atoms: RhNi, IrNi, CrPt, PuZr

Tb5Tl3
Space group P6_3/mcm (No. 193), 16 atoms in the conventional cell
Cell: a = 9.002 Å, c = 6.537 Å
Tb ×4 at 0.3333 0.6667 0.0000; neighbours 6 Tl at 3.20 Å, 8 Tb at 3.27–3.86 Å
Tb ×6 at 0.2401 0.0000 0.2500; neighbours 5 Tl at 3.13–3.57 Å, 10 Tb at 3.74–3.92 Å
Tl ×6 at 0.6018 0.0000 0.2500; neighbours 9 Tb at 3.13–3.57 Å
Volume 229.4 Å³ per formula unit, formation energy -0.480 eV/atom
Same arrangement of atoms: Ti5Si3, Ho5Pb3, Y5Pb3, Er5Sb3

Tb3Tl5
Space group Cmcm (No. 63), 32 atoms in the conventional cell
Cell: a = 9.907 Å, b = 8.052 Å, c = 10.315 Å
Tb ×4 at 0.5000 0.6180 0.7500; neighbours 9 Tl at 3.07–3.43 Å, 8 Tb at 4.01–4.50 Å
Tb ×8 at 0.7947 0.5000 0.0000; neighbours 10 Tl at 3.18–3.47 Å, 7 Tb at 4.01–4.50 Å
Tl ×4 at 0.5000 0.0039 0.7500; neighbours 5 Tb at 3.11–3.28 Å, 6 Tl at 3.15–3.28 Å
Tl ×8 at 0.5000 0.3050 0.5412; neighbours 4 Tl at 3.06–3.25 Å, 6 Tb at 3.07–3.34 Å
Tl ×8 at 0.2813 0.2883 0.7500; neighbours 4 Tl at 3.06–3.28 Å, 6 Tb at 3.11–3.47 Å
Volume 205.7 Å³ per formula unit, formation energy -0.512 eV/atom

TbTl3
Space group Pm-3m (No. 221), 4 atoms in the conventional cell
Cell: a = 4.644 Å
Tb ×1 at 0.0000 0.0000 0.0000; neighbours 12 Tl at 3.28 Å, 6 Tb at 4.64 Å
Tl ×3 at 0.0000 0.5000 0.5000; neighbours 8 Tl at 3.28 Å, 4 Tb at 3.28 Å
Volume 100.2 Å³ per formula unit, formation energy -0.415 eV/atom
Same arrangement of atoms: YPt3, PuPd3, CsYb3, TbIn3

TbYTl2
Space group Fm-3m (No. 225), 16 atoms in the conventional cell
Cell: a = 7.495 Å
Tb ×4 at 0.0000 0.5000 0.0000; neighbours 8 Tl at 3.25 Å, 6 Y at 3.75 Å
Y ×4 at 0.0000 0.0000 0.0000; neighbours 8 Tl at 3.25 Å, 6 Tb at 3.75 Å
Tl ×8 at 0.7500 0.2500 0.7500; neighbours 4 Y at 3.25 Å, 4 Tb at 3.25 Å
Volume 105.3 Å³ per formula unit, formation energy -0.533 eV/atom
Same arrangement of atoms: Mg2SmSc, HoAu2Sn, RuRe2Br, YbHoHg2

Tb3Tm
Space group Pm-3m (No. 221), 4 atoms in the conventional cell
Cell: a = 4.969 Å
Tb ×3 at 0.5000 0.0000 0.0000; neighbours 4 Tm at 3.51 Å, 8 Tb at 3.51 Å
Tm ×1 at 0.5000 0.5000 0.5000; neighbours 12 Tb at 3.51 Å
Volume 122.7 Å³ per formula unit, formation energy 0.028 eV/atom
Same arrangement of atoms: Lu3Np, Nd3Sm, Rb3Er, Yb3Ag

---

Relaxed crystal structures (±1.5 kcal/mol per atom)

TbU3
Space group I4/mmm (No. 139), 8 atoms in the conventional cell
Cell: a = 4.556 Å, c = 9.206 Å
Tb ×2 at 0.5000 0.5000 0.5000
U ×4 at 0.0000 0.5000 0.2500
U ×2 at 0.5000 0.5000 0.0000
Volume 95.5 Å³ per formula unit, formation energy 32 kcal/mol
Same arrangement of atoms: YNp3, Nd3Pa

---

TbY3
Space group I4/mmm (No. 139), 8 atoms in the conventional cell
Cell: a = 5.048 Å, c = 10.089 Å
Tb ×2 at 0.5000 0.5000 0.5000
Y ×4 at 0.0000 0.5000 0.2500
Y ×2 at 0.0000 0.0000 0.5000
Volume 128.5 Å³ per formula unit, formation energy 5 kcal/mol
Same arrangement of atoms: NaHo3, Sr3Ca, TcAl3, Ca3Mg

---

YbTb3
Space group I4/mmm (No. 139), 8 atoms in the conventional cell
Cell: a = 5.021 Å, c = 10.059 Å
Tb ×4 at 0.5000 0.0000 0.7500
Tb ×2 at 0.5000 0.5000 0.0000
Yb ×2 at 0.5000 0.5000 0.5000
Volume 126.8 Å³ per formula unit, formation energy 7 kcal/mol
Same arrangement of atoms: La3Eu, Rb3Nd, CePr3, Mg3Tl

---

Tb2Zn17
Space group P6_3/mmc (No. 194), 38 atoms in the conventional cell
Cell: a = 8.927 Å, c = 8.725 Å
Tb ×2 at 0.6667 0.3333 0.2500
Tb ×2 at 0.0000 0.0000 0.7500
Zn ×12 at 0.1621 0.8379 0.5206
Zn ×4 at 0.3333 0.6667 0.1010
Zn ×6 at 0.5000 0.0000 0.0000
Zn ×12 at 0.3291 0.9620 0.2500
Volume 301.1 Å³ per formula unit, formation energy -110 kcal/mol
Same arrangement of atoms: Pu2Ni17, Lu2Zn17, Tm2Co17, Y2Co17

---

Tb3Zn
Space group Pm-3m (No. 221), 4 atoms in the conventional cell
Cell: a = 4.717 Å
Tb ×3 at 0.0000 0.5000 0.5000
Zn ×1 at 0.0000 0.0000 0.0000
Volume 104.9 Å³ per formula unit, formation energy -5 kcal/mol
Same arrangement of atoms: Tb3Ag, LiSm3, LiPr3, Sm3Ga

---

TbZn2
Space group Imma (No. 74), 12 atoms in the conventional cell
Cell: a = 4.472 Å, b = 7.117 Å, c = 7.539 Å
Tb ×4 at 0.0000 0.2500 0.9661
Zn ×8 at 0.5000 0.0468 0.1654
Volume 60.0 Å³ per formula unit, formation energy -27 kcal/mol

---

TbZn3
Space group Pnma (No. 62), 16 atoms in the conventional cell
Cell: a = 6.655 Å, b = 4.386 Å, c = 10.066 Å
Tb ×4 at 0.7767 0.7500 0.6599
Zn ×4 at 0.0386 0.7500 0.1070
Zn ×4 at 0.4193 0.7500 0.1461
Zn ×4 at 0.7219 0.7500 0.9553
Volume 73.5 Å³ per formula unit, formation energy -33 kcal/mol

---

Tb2Zn17
Space group R-3m (No. 166), 57 atoms in the conventional cell
Cell: a = 8.927 Å, c = 13.086 Å
Tb ×6 at 0.6667 0.3333 0.6685
Zn ×18 at 0.5045 0.4955 0.8473
Zn ×18 at 0.6307 0.9641 0.6667
Zn ×6 at 0.6667 0.3333 0.2336
Zn ×9 at 0.1667 0.3333 0.8333
Volume 301.0 Å³ per formula unit, formation energy -110 kcal/mol
Same arrangement of atoms: Er2Zn17, Gd2Zn17, Sm2Zn17, Y2Co17